Crystal structures (computed, ±0.03 eV per atom)

### Mo2WTe2S4
Space group P-6m2 (No. 187), 9 atoms in the conventional cell
Cell: a = 3.266 Å, c = 29.039 Å
Te ×2; neighbours 3 W at 2.68 Å, 6 Te at 3.27 Å
Mo ×2; neighbours 6 S at 2.43 Å
W ×1; neighbours 6 Te at 2.68 Å, 6 W at 3.27 Å
S ×2; neighbours 3 Mo at 2.43 Å
S ×2; neighbours 3 Mo at 2.43 Å
Volume 268.2 Å³ per formula unit, formation energy -5.26 eV per formula unit

### MoWTe2S2
Space group P3m1 (No. 156), 12 atoms in the conventional cell
Cell: a = 3.321 Å, c = 34.356 Å
Te ×1; neighbours 3 W at 2.69 Å
Te ×1; neighbours 3 Mo at 2.68 Å
Te ×1; neighbours 3 Mo at 2.68 Å
Te ×1; neighbours 3 W at 2.69 Å
Mo ×1; neighbours 6 Te at 2.68 Å, 6 Mo at 3.32 Å
Mo ×1; neighbours 6 S at 2.44 Å
W ×1; neighbours 6 S at 2.44 Å
W ×1; neighbours 6 Te at 2.69 Å, 6 W at 3.32 Å
S ×1; neighbours 3 W at 2.44 Å
S ×1; neighbours 3 Mo at 2.44 Å
S ×1; neighbours 3 Mo at 2.44 Å
S ×1; neighbours 3 W at 2.44 Å
Volume 164.1 Å³ per formula unit, formation energy -2.86 eV per formula unit

### MoWTe2S2
Space group P-3m1 (No. 164), 12 atoms in the conventional cell
Cell: a = 3.314 Å, c = 36.718 Å
Te ×2; neighbours 3 Mo at 2.68 Å
Te ×2; neighbours 3 Mo at 2.68 Å
Mo ×2; neighbours 6 Te at 2.68 Å, 6 Mo at 3.31 Å
W ×2; neighbours 6 S at 2.44 Å
S ×2; neighbours 3 W at 2.44 Å
S ×2; neighbours 3 W at 2.44 Å
Volume 174.6 Å³ per formula unit, formation energy -3.09 eV per formula unit
Same arrangement of atoms: MoWTe2Se2

### MoWTe2S2
Space group P3m1 (No. 156), 12 atoms in the conventional cell
Cell: a = 3.314 Å, c = 35.685 Å
Te ×1; neighbours 3 Mo at 2.68 Å
Te ×1; neighbours 3 Mo at 2.68 Å
Te ×1; neighbours 3 Mo at 2.68 Å
Te ×1; neighbours 3 Mo at 2.68 Å
Mo ×1; neighbours 6 Te at 2.68 Å, 6 Mo at 3.31 Å
Mo ×1; neighbours 6 Te at 2.68 Å, 6 Mo at 3.31 Å
W ×1; neighbours 6 S at 2.44 Å
W ×1; neighbours 6 S at 2.44 Å
S ×1; neighbours 3 W at 2.44 Å
S ×1; neighbours 3 W at 2.44 Å
S ×1; neighbours 3 W at 2.44 Å
S ×1; neighbours 3 W at 2.44 Å
Volume 169.7 Å³ per formula unit, formation energy -3.08 eV per formula unit
Same arrangement of atoms: MoWTe2Se2

### Mo3WTe4S4
Space group P3m1 (No. 156), 12 atoms in the conventional cell
Cell: a = 3.318 Å, c = 36.744 Å
Te ×1; neighbours 3 Mo at 2.68 Å
Te ×1; neighbours 3 Mo at 2.68 Å
Te ×1; neighbours 3 Mo at 2.68 Å
Te ×1; neighbours 3 Mo at 2.68 Å
Mo ×1; neighbours 6 S at 2.44 Å
Mo ×1; neighbours 6 Te at 2.68 Å, 6 Mo at 3.32 Å
Mo ×1; neighbours 6 Te at 2.68 Å, 6 Mo at 3.32 Å
W ×1; neighbours 6 S at 2.44 Å
S ×1; neighbours 3 W at 2.44 Å
S ×1; neighbours 3 Mo at 2.44 Å
S ×1; neighbours 3 Mo at 2.44 Å
S ×1; neighbours 3 W at 2.44 Å
Volume 350.2 Å³ per formula unit, formation energy -6.39 eV per formula unit

### MoWTe3S
Space group P3m1 (No. 156), 12 atoms in the conventional cell
Cell: a = 3.417 Å, c = 35.905 Å
Te ×1; neighbours 3 W at 2.70 Å
Te ×1; neighbours 3 Mo at 2.70 Å
Te ×1; neighbours 3 W at 2.70 Å
Te ×1; neighbours 3 Mo at 2.70 Å
Te ×1; neighbours 3 W at 2.70 Å
Te ×1; neighbours 3 W at 2.70 Å
Mo ×1; neighbours 6 Te at 2.70 Å, 6 Mo at 3.42 Å
Mo ×1; neighbours 6 S at 2.47 Å
W ×1; neighbours 6 Te at 2.70 Å, 6 W at 3.42 Å
W ×1; neighbours 6 Te at 2.70 Å, 6 W at 3.42 Å
S ×1; neighbours 3 Mo at 2.47 Å
S ×1; neighbours 3 Mo at 2.47 Å
Volume 181.5 Å³ per formula unit, formation energy -1.86 eV per formula unit